## Relaxed crystal structure (calculated, ±5 kJ/mol per atom)

### LaFeSi
Space group P4/nmm (No. 129), 6 atoms in the conventional cell, origin choice 2
Cell: a = 4.119 Å, c = 7.078 Å
La ×2 at 0.2500 0.2500 0.6859; neighbours 4 Fe at 3.03 Å, 6 Si at 3.11–3.71 Å, 8 La at 3.93–4.12 Å
Fe ×2 at 0.7500 0.2500 0.0000; neighbours 4 Si at 2.36 Å, 4 Fe at 2.91 Å, 4 La at 3.03 Å
Si ×2 at 0.2500 0.2500 0.1614; neighbours 4 Fe at 2.36 Å, 6 La at 3.11–3.71 Å
Volume 60.1 Å³ per formula unit, formation energy -155 kJ/mol

## Relaxed crystal structures

### LaFe8Si5
Space group C2/m (No. 12), 56 atoms in the conventional cell
Cell: a = 11.166 Å, b = 11.651 Å, c = 7.891 Å, β = 134.73 °
La ×4 at 0.5000 0.2484 0.0000; neighbours 14 Fe at 3.21–3.40 Å, 10 Si at 3.21–3.38 Å
Fe ×8 at 0.6160 0.1799 0.4920; neighbours 4 Si at 2.36–2.43 Å, 7 Fe at 2.49–3.33 Å, 2 La at 3.21–3.31 Å
Fe ×8 at 0.8773 0.1764 0.2594; neighbours 5 Si at 2.38–2.49 Å, 6 Fe at 2.46–3.38 Å, 2 La at 3.24–3.28 Å
Fe ×2 at 0.5000 0.5000 0.5000; neighbours 6 Si at 2.37–2.44 Å, 6 Fe at 2.44–2.46 Å
Fe ×2 at 0.5000 0.0000 0.5000; neighbours 8 Fe at 2.38–2.49 Å, 4 Si at 2.42 Å
Fe ×4 at 0.7926 0.0000 0.7253; neighbours 7 Fe at 2.38–3.46 Å, 4 Si at 2.45–2.53 Å, 2 La at 3.40 Å
Fe ×4 at 0.5574 0.0000 0.2472; neighbours 6 Si at 2.33–2.62 Å, 5 Fe at 2.49–3.13 Å, 2 La at 3.29 Å
Fe ×4 at 0.0657 0.0000 0.8678; neighbours 6 Fe at 2.38–3.29 Å, 5 Si at 2.52–2.58 Å, 2 La at 3.36 Å
Si ×8 at 0.1702 0.1234 0.4866; neighbours 8 Fe at 2.36–2.60 Å, 1 Si at 2.62 Å, 2 La at 3.21–3.33 Å
Si ×8 at 0.3233 0.1254 0.1563; neighbours 8 Fe at 2.38–2.62 Å, 1 Si at 2.58 Å, 2 La at 3.23–3.30 Å
Si ×4 at 0.7091 0.0000 0.1433; neighbours 6 Fe at 2.33–2.58 Å, 4 Si at 2.58–2.62 Å, 2 La at 3.38 Å
Volume 182.3 Å³ per formula unit, formation energy -444 kJ/mol

### LaFe9Si4
Space group I4/mcm (No. 140), 56 atoms in the conventional cell
Cell: a = 7.941 Å, c = 11.641 Å
La ×4 at 0.5000 0.5000 0.2500; neighbours 16 Fe at 3.28–3.36 Å, 8 Si at 3.29 Å
Fe ×16 at 0.5644 0.7026 0.5000; neighbours 7 Fe at 2.39–3.38 Å, 4 Si at 2.50–2.56 Å, 2 La at 3.36 Å
Fe ×16 at 0.1179 0.6179 0.3202; neighbours 4 Si at 2.41–2.48 Å, 7 Fe at 2.48–3.39 Å, 2 La at 3.28 Å
Fe ×4 at 0.0000 0.5000 0.5000; neighbours 8 Fe at 2.42–2.48 Å, 4 Si at 2.43 Å
Si ×16 at 0.6768 0.8232 0.1204; neighbours 9 Fe at 2.41–2.56 Å, 2 La at 3.29 Å
Volume 183.5 Å³ per formula unit, formation energy -414 kJ/mol
Same arrangement of atoms: GdCo9Si4, TbCo9Si4, LaCo9Si4, CeFe9Si4

### LaFe2Si2
Space group I4/mmm (No. 139), 10 atoms in the conventional cell
Cell: a = 4.063 Å, c = 9.940 Å
La ×2 at 0.5000 0.5000 0.5000; neighbours 10 Si at 3.19–3.58 Å, 8 Fe at 3.21 Å, 4 La at 4.06 Å
Fe ×4 at 0.5000 0.0000 0.2500; neighbours 4 Si at 2.31 Å, 4 Fe at 2.87 Å, 4 La at 3.21 Å
Si ×4 at 0.5000 0.5000 0.1397; neighbours 4 Fe at 2.31 Å, 5 La at 3.19–3.58 Å
Volume 82.1 Å³ per formula unit, formation energy -271 kJ/mol

### La2FeSn4
Space group Amm2 (No. 38), 14 atoms in the conventional cell
Cell: a = 4.552 Å, b = 4.626 Å, c = 17.150 Å
La ×2 at 0.0000 0.5000 0.1025; neighbours 10 Sn at 3.30–3.46 Å, 1 Fe at 3.47 Å, 6 La at 4.21–4.63 Å
La ×2 at 0.5000 0.0000 0.3963; neighbours 10 Sn at 3.38–3.70 Å, 4 Fe at 3.61 Å, 6 La at 4.21–4.63 Å
Fe ×2 at 0.0000 0.5000 0.3047; neighbours 5 Sn at 2.52–2.55 Å, 5 La at 3.47–3.61 Å
Sn ×2 at 0.0000 0.0000 0.2415; neighbours 2 Fe at 2.55 Å, 4 Sn at 3.25 Å, 4 La at 3.32–3.50 Å
Sn ×2 at 0.5000 0.5000 0.2417; neighbours 2 Fe at 2.52 Å, 4 Sn at 3.25 Å, 4 La at 3.30–3.52 Å
Sn ×2 at 0.0000 0.5000 0.4523; neighbours 1 Fe at 2.53 Å, 2 Sn at 2.98 Å, 6 La at 3.38–3.46 Å
Sn ×2 at 0.5000 0.0000 0.0644; neighbours 2 Sn at 2.98 Å, 6 La at 3.31–3.70 Å
Volume 180.6 Å³ per formula unit, formation energy -431 kJ/mol

### LiFe
Space group Cmcm (No. 63), 8 atoms in the conventional cell
Cell: a = 2.395 Å, b = 9.192 Å, c = 4.647 Å
Li ×4 at 0.0000 0.0000 0.0000; neighbours 4 Li at 2.32–2.40 Å, 6 Fe at 2.62–2.80 Å
Fe ×4 at 0.5000 0.2443 0.2500; neighbours 6 Fe at 2.40–2.62 Å, 6 Li at 2.62–2.80 Å
Volume 25.6 Å³ per formula unit, formation energy 64 kJ/mol

### LiZnLuFeO4
Space group Cm (No. 8), 16 atoms in the conventional cell
Cell: a = 5.611 Å, b = 3.296 Å, c = 10.274 Å, β = 97.48 °
Li ×2 at 0.9097 0.5000 0.2214; neighbours 6 O at 2.23–2.34 Å
Lu ×2 at 0.5124 0.5000 0.9782; neighbours 6 O at 2.19–2.22 Å
Zn ×2 at 0.3003 0.5000 0.4197; neighbours 4 O at 1.96–2.01 Å
Fe ×2 at 0.6940 0.5000 0.6779; neighbours 4 O at 1.98–2.01 Å
O ×2 at 0.3458 0.5000 0.6123; neighbours 1 Zn at 1.96 Å, 3 Fe at 1.98–2.01 Å
O ×2 at 0.6199 0.5000 0.3504; neighbours 3 Zn at 2.01 Å, 3 Li at 2.23–2.34 Å
O ×2 at 0.2053 0.5000 0.0931; neighbours 3 Lu at 2.21 Å, 3 Li at 2.25–2.32 Å
O ×2 at 0.8231 0.5000 0.8684; neighbours 1 Fe at 2.00 Å, 3 Lu at 2.19 Å
Volume 94.2 Å³ per formula unit, formation energy -1828 kJ/mol